# Relaxed crystal structure (computed, machine-learned potential, ±0.03 eV/atom)

CsTaPS6
Space group P2_1/c (No. 14), 144 atoms in the conventional cell
Cell: a = 14.043 Å, b = 17.621 Å, c = 18.152 Å, β = 122.37 °
Cs ×4 at 0.3342 0.3326 0.4706; neighbours 12 S at 3.47–4.44 Å
Cs ×4 at 0.1912 0.9378 0.0491; neighbours 11 S at 3.53–4.30 Å
Cs ×4 at 0.3692 0.9855 0.3753; neighbours 12 S at 3.34–4.50 Å
Cs ×4 at 0.0616 0.8733 0.5045; neighbours 12 S at 3.34–4.04 Å
Ta ×4 at 0.1772 0.7282 0.8090; neighbours 7 S at 2.18–2.76 Å
Ta ×4 at 0.0101 0.8911 0.7593; neighbours 7 S at 2.26–2.65 Å
Ta ×4 at 0.5256 0.7133 0.2339; neighbours 7 S at 2.24–2.70 Å
Ta ×4 at 0.3273 0.1238 0.6584; neighbours 7 S at 2.19–2.70 Å
P ×4 at 0.3652 0.7832 0.5184; neighbours 4 S at 2.02–2.05 Å
P ×4 at 0.1989 0.3900 0.9465; neighbours 4 S at 2.03–2.06 Å
P ×4 at 0.0221 0.4344 0.3326; neighbours 4 S at 1.97–2.08 Å
P ×4 at 0.4980 0.4572 0.7031; neighbours 4 S at 1.96–2.09 Å
S ×4 at 0.4799 0.3307 0.9109; neighbours 1 P at 2.02 Å, 1 Ta at 2.70 Å, 3 Cs at 3.50–4.26 Å
S ×4 at 0.7216 0.7607 0.2819; neighbours 1 S at 2.05 Å, 2 Ta at 2.54–2.57 Å, 1 Cs at 4.40 Å
S ×4 at 0.5944 0.8292 0.1916; neighbours 1 S at 2.05 Å, 2 Ta at 2.47–2.55 Å, 1 Cs at 3.58 Å
S ×4 at 0.9650 0.2093 0.3291; neighbours 1 S at 2.05 Å, 2 Ta at 2.47–2.54 Å, 1 Cs at 3.55 Å
S ×4 at 0.5076 0.0209 0.1014; neighbours 1 P at 1.96 Å, 2 Cs at 3.47–4.27 Å
S ×4 at 0.8549 0.0029 0.1638; neighbours 1 P at 2.08 Å, 1 Ta at 2.49 Å, 2 Cs at 3.71–3.88 Å
S ×4 at 0.3494 0.7955 0.9305; neighbours 1 P at 2.03 Å, 1 Ta at 2.53 Å, 1 Cs at 3.85 Å
S ×4 at 0.6441 0.6042 0.3220; neighbours 1 P at 2.09 Å, 1 Ta at 2.48 Å, 3 Cs at 3.69–4.07 Å
S ×4 at 0.3837 0.8840 0.7045; neighbours 1 P at 2.06 Å, 1 Ta at 2.46 Å, 1 Cs at 4.01 Å
S ×4 at 0.8029 0.8450 0.6579; neighbours 1 P at 2.04 Å, 1 Ta at 2.60 Å, 2 Cs at 3.68–3.76 Å
S ×4 at 0.9341 0.9628 0.6098; neighbours 1 P at 2.03 Å, 1 Ta at 2.65 Å, 3 Cs at 3.58–4.50 Å
S ×4 at 0.3354 0.7372 0.6076; neighbours 1 P at 2.05 Å, 1 Ta at 2.57 Å, 2 Cs at 3.53–4.04 Å
S ×4 at 0.0535 0.6963 0.3635; neighbours 2 Ta at 2.26–2.76 Å, 2 Cs at 3.70–4.00 Å
S ×4 at 0.0987 0.0182 0.2065; neighbours 1 P at 2.07 Å, 1 Ta at 2.51 Å, 3 Cs at 3.42–4.30 Å
S ×4 at 0.5154 0.4457 0.2400; neighbours 1 P at 2.06 Å, 1 Ta at 2.55 Å, 2 Cs at 3.34–3.84 Å
S ×4 at 0.9908 0.3598 0.2344; neighbours 1 P at 2.06 Å, 1 Ta at 2.57 Å, 2 Cs at 4.00–4.44 Å
S ×4 at 0.9359 0.8860 0.0561; neighbours 1 P at 1.97 Å, 3 Cs at 3.58–3.77 Å
S ×4 at 0.6563 0.9412 0.4601; neighbours 1 P at 2.03 Å, 1 Ta at 2.55 Å, 2 Cs at 3.44–3.55 Å
S ×4 at 0.7562 0.1672 0.7586; neighbours 1 Ta at 2.18 Å, 2 Cs at 3.42–3.66 Å
S ×4 at 0.8100 0.6941 0.9785; neighbours 1 P at 2.06 Å, 1 Ta at 2.51 Å, 2 Cs at 3.51–3.59 Å
S ×4 at 0.8263 0.1423 0.2545; neighbours 1 S at 2.05 Å, 2 Ta at 2.51–2.55 Å, 1 Cs at 3.78 Å
S ×4 at 0.2133 0.4579 0.1628; neighbours 1 Ta at 2.19 Å, 2 Cs at 3.72–3.88 Å
S ×4 at 0.4835 0.2188 0.6659; neighbours 2 Ta at 2.24–2.70 Å, 2 Cs at 3.61–4.41 Å
S ×4 at 0.7587 0.3578 0.0621; neighbours 1 P at 2.04 Å, 1 Ta at 2.52 Å, 2 Cs at 3.34–3.43 Å
Volume 237.1 Å³ per formula unit, formation energy -0.901 eV/atom